Crystal structures of Li3MnP2O8 (computed, ±7 meV/atom)

a) P1, 149.4 Å³ per formula unit, relative energy 29 meV/atom; a = 8.170 Å, b = 8.240 Å, c = 8.886 Å, α = 63.7 °, β = 62.7 °, γ = 61.8 °
   Li: 3 to 4 O at 1.85–2.30 Å
   Mn: 6 O at 1.86–2.28 Å
   P: 4 O at 1.49–1.59 Å
   O: 1 P at 1.49–1.59 Å, 0 to 3 Li at 1.85–2.30 Å, 0 to 1 Mn at 1.86–2.28 Å

b) C2/c, 136.2 Å³ per formula unit, relative energy 0 meV/atom; a = 8.845 Å, b = 4.631 Å, c = 13.501 Å, β = 99.8 °
   Li: 4 O at 1.95–2.08 Å
   Mn: 6 O at 1.86–2.31 Å
   P: 4 O at 1.53–1.55 Å
   O: 1 P at 1.53–1.55 Å, 0 to 3 Li at 1.95–2.08 Å, 0 to 1 Mn at 1.86–2.31 Å

c) P-1, 133.1 Å³ per formula unit, relative energy 6 meV/atom; a = 4.768 Å, b = 4.878 Å, c = 6.171 Å, α = 92.5 °, β = 91.9 °, γ = 111.7 °
   Li: 4 to 6 O at 1.89–2.32 Å
   Mn: 6 O at 1.91–2.23 Å
   P: 4 O at 1.49–1.57 Å
   O: 1 P at 1.49–1.57 Å, 1 to 2 Li at 1.89–2.32 Å, 0 to 1 Mn at 1.91–2.23 Å

---

Relaxed crystal structure (±0.03 eV per atom)

LiMn2P2O8
Space group P2_1 (No. 4), 26 atoms in the conventional cell
Cell: a = 4.802 Å, b = 9.973 Å, c = 5.993 Å, β = 90.32 °
Li ×2 at 0.7591 0.2114 0.8009; neighbours 5 O at 1.95–2.48 Å
Mn ×2 at 0.6891 0.4867 0.5034; neighbours 6 O at 1.89–2.35 Å
Mn ×2 at 0.7877 0.9208 0.9954; neighbours 6 O at 2.06–2.26 Å
P ×2 at 0.1581 0.3003 0.5015; neighbours 4 O at 1.53–1.55 Å
P ×2 at 0.6695 0.6061 0.0019; neighbours 4 O at 1.51–1.58 Å
O ×2 at 0.8960 0.6482 0.5086; neighbours 1 P at 1.54 Å, 1 Mn at 1.89 Å
O ×2 at 0.4738 0.3253 0.5116; neighbours 1 P at 1.54 Å, 1 Mn at 1.91 Å, 1 Li at 2.48 Å
O ×2 at 0.9851 0.8756 0.6894; neighbours 1 P at 1.53 Å, 2 Mn at 2.12–2.24 Å
O ×2 at 0.0067 0.3557 0.7093; neighbours 1 P at 1.55 Å, 1 Li at 1.95 Å, 2 Mn at 2.12–2.35 Å
O ×2 at 0.4752 0.0375 0.7918; neighbours 1 P at 1.58 Å, 2 Mn at 2.00–2.25 Å, 1 Li at 2.21 Å
O ×2 at 0.5502 0.5217 0.8052; neighbours 1 P at 1.55 Å, 2 Mn at 1.96–2.26 Å
O ×2 at 0.5537 0.7472 0.9953; neighbours 1 P at 1.51 Å, 1 Li at 1.97 Å, 1 Mn at 2.06 Å
O ×2 at 0.9826 0.6006 0.0162; neighbours 1 P at 1.51 Å, 1 Li at 1.99 Å, 1 Mn at 2.11 Å
Volume 143.5 Å³ per formula unit, formation energy -32.08 eV per formula unit

---

MnMP2O8 in P2_1/m (No. 11): M = Ti, V, Cr, Fe, Co and Ni (±3 kJ/mol per atom)

compound  a (Å)  b (Å)  c (Å)  β (°)  volume per formula unit (Å³)  M–O distance (Å)  formation energy from the elements (kJ/mol)
MnTiP2O8  4.889  5.876  9.944  90.5   142.8                         1.88              -3106
MnVP2O8   4.769  5.767  9.881  91.3   135.9                         1.89              -2833
MnCrP2O8  4.708  5.712  9.618  91.7   129.3                         1.93              -2773
MnFeP2O8  4.752  5.801  9.676  90.9   133.3                         1.92              -2636
MnCoP2O8  4.709  5.763  9.657  91.3   131.0                         1.92              -2456
MnNiP2O8  4.638  5.574  9.641  90.5   124.6                         1.93              -2422